Crystal structures (computed, from a machine-learned potential, ±0.05 eV/atom)

### Hf3Cr2Ga6
Space group Pmmn (No. 59), 22 atoms in the conventional cell, origin choice 2
Cell: a = 5.314 Å, b = 8.699 Å, c = 7.675 Å
Hf ×4 at 0.2500 0.5293 0.3471; neighbours 9 Ga at 2.78–2.96 Å, 2 Cr at 2.99 Å, 6 Hf at 3.43–4.14 Å
Hf ×2 at 0.2500 0.2500 0.7836; neighbours 7 Ga at 2.70–2.91 Å, 4 Cr at 3.04 Å, 6 Hf at 3.43–4.14 Å
Cr ×4 at 0.0000 0.0000 0.0000; neighbours 6 Ga at 2.51–2.75 Å, 2 Cr at 2.66 Å, 4 Hf at 2.99–3.04 Å
Ga ×4 at 0.2500 0.9383 0.7313; neighbours 2 Cr at 2.51 Å, 3 Ga at 2.61–3.02 Å, 4 Hf at 2.74–2.96 Å
Ga ×2 at 0.2500 0.2500 0.1348; neighbours 3 Hf at 2.70–2.93 Å, 4 Cr at 2.75 Å, 2 Ga at 2.81 Å
Ga ×2 at 0.7500 0.2500 0.9374; neighbours 4 Cr at 2.59 Å, 4 Hf at 2.91 Å, 2 Ga at 3.02 Å
Ga ×4 at 0.0103 0.2500 0.4618; neighbours 5 Ga at 2.55–2.81 Å, 5 Hf at 2.78–2.88 Å
Volume 177.4 Å³ per formula unit, formation energy -0.441 eV/atom

### Cs2RbSbF6
Space group Fm-3m (No. 225), 40 atoms in the conventional cell
Cell: a = 9.621 Å
Cs ×8 at 0.7500 0.2500 0.2500; neighbours 12 F at 3.41 Å
Rb ×4 at 0.0000 0.5000 0.0000; neighbours 6 F at 2.63 Å
Sb ×4 at 0.0000 0.5000 0.5000; neighbours 6 F at 2.18 Å
F ×24 at 0.7263 0.5000 0.0000; neighbours 1 Sb at 2.18 Å, 1 Rb at 2.63 Å, 4 Cs at 3.41 Å
Volume 222.6 Å³ per formula unit, formation energy -2.733 eV/atom
Same arrangement of atoms: Cs2NaTaI6, Ba2NdUO6, K2AgMoF6, K2NaTaCl6

### FeH12C4N18O4
Space group P2_1/c (No. 14), 78 atoms in the conventional cell
Cell: a = 7.521 Å, b = 15.017 Å, c = 6.676 Å, β = 106.80 °
Fe ×2 at 0.5000 0.0000 0.5000; neighbours 2 O at 2.11 Å, 4 N at 2.13–2.22 Å
H ×4 at 0.1679 0.1856 0.8704; neighbours 1 N at 1.05 Å
H ×4 at 0.5116 0.3990 0.6615; neighbours 1 O at 0.97 Å
H ×4 at 0.6709 0.4701 0.6957; neighbours 1 O at 0.98 Å
H ×4 at 0.2475 0.7144 0.6202; neighbours 1 O at 0.97 Å
H ×4 at 0.8206 0.2091 0.5431; neighbours 1 O at 0.97 Å
H ×4 at 0.9887 0.3311 0.6875; neighbours 1 N at 1.03 Å
C ×4 at 0.0735 0.4599 0.7793; neighbours 3 N at 1.33–1.38 Å
C ×4 at 0.2416 0.3271 0.9127; neighbours 3 N at 1.34 Å
N ×4 at 0.0896 0.9999 0.7985; neighbours 1 C at 1.33 Å, 1 N at 1.35 Å
N ×4 at 0.2112 0.5182 0.8490; neighbours 1 C at 1.33 Å, 1 N at 1.34 Å, 1 Fe at 2.13 Å
N ×4 at 0.3980 0.1364 0.5334; neighbours 1 C at 1.34 Å, 1 N at 1.36 Å, 1 Fe at 2.22 Å
N ×4 at 0.0937 0.3687 0.7847; neighbours 1 H at 1.03 Å, 2 C at 1.35–1.38 Å
N ×4 at 0.2559 0.2385 0.9368; neighbours 1 H at 1.05 Å, 1 C at 1.34 Å, 1 N at 1.35 Å
N ×4 at 0.1286 0.5980 0.8143; neighbours 2 N at 1.30–1.34 Å
N ×4 at 0.4221 0.2797 0.5733; neighbours 2 N at 1.28–1.35 Å
N ×4 at 0.0479 0.0871 0.7739; neighbours 2 N at 1.30–1.35 Å
N ×4 at 0.5047 0.2054 0.6311; neighbours 2 N at 1.28–1.36 Å
O ×4 at 0.5512 0.4572 0.7211; neighbours 2 H at 0.97 Å, 1 Fe at 2.11 Å
O ×4 at 0.8577 0.2644 0.4909; neighbours 2 H at 0.97 Å
Volume 360.9 Å³ per formula unit, formation energy -0.128 eV/atom

### Zr2CoGa3
Space group Cm (No. 8), 36 atoms in the conventional cell
Cell: a = 13.107 Å, b = 8.082 Å, c = 6.336 Å, β = 117.85 °
Zr ×4 at 0.7196 0.7436 0.5098; neighbours 8 Ga at 2.72–3.11 Å, 3 Co at 2.89–3.31 Å, 6 Zr at 3.25–4.15 Å
Zr ×4 at 0.2828 0.2456 0.0707; neighbours 8 Ga at 2.71–3.07 Å, 3 Co at 3.07–3.25 Å, 6 Zr at 3.25–4.11 Å
Zr ×4 at 0.5027 0.7530 0.9453; neighbours 9 Ga at 2.73–3.34 Å, 3 Co at 2.77–3.26 Å, 6 Zr at 3.33–4.09 Å
Ga ×4 at 0.4929 0.7613 0.4602; neighbours 3 Co at 2.39–2.52 Å, 3 Ga at 2.57–2.74 Å, 4 Zr at 2.71–3.33 Å
Ga ×2 at 0.3439 0.0000 0.8377; neighbours 2 Co at 2.42–2.44 Å, 1 Ga at 2.64 Å, 6 Zr at 2.73–2.80 Å
Ga ×2 at 0.6623 0.0000 0.1742; neighbours 1 Co at 2.38 Å, 2 Ga at 2.55–2.63 Å, 6 Zr at 2.76–2.85 Å
Ga ×2 at 0.8434 0.0000 0.8529; neighbours 1 Co at 2.47 Å, 2 Ga at 2.60–2.70 Å, 6 Zr at 2.78–2.89 Å
Ga ×2 at 0.1640 0.0000 0.1768; neighbours 2 Co at 2.47–2.54 Å, 1 Ga at 2.65 Å, 6 Zr at 2.72–2.81 Å
Ga ×2 at 0.1229 0.0000 0.7256; neighbours 1 Co at 2.58 Å, 5 Ga at 2.64–2.87 Å, 6 Zr at 2.97–3.26 Å
Ga ×2 at 0.8757 0.0000 0.4777; neighbours 1 Co at 2.54 Å, 5 Ga at 2.55–2.87 Å, 6 Zr at 2.99–3.34 Å
Ga ×2 at 0.6156 0.0000 0.7232; neighbours 4 Ga at 2.57–2.70 Å, 2 Co at 2.69–2.78 Å, 6 Zr at 3.06–3.18 Å
Co ×2 at 0.3757 0.0000 0.4879; neighbours 5 Ga at 2.44–2.78 Å, 1 Co at 2.71 Å, 6 Zr at 2.89–3.26 Å
Co ×2 at 0.4990 0.0000 0.2439; neighbours 5 Ga at 2.38–2.69 Å, 1 Co at 2.71 Å, 6 Zr at 2.77–3.31 Å
Co ×2 at 0.0003 0.0000 0.2680; neighbours 6 Ga at 2.46–2.58 Å, 6 Zr at 2.90–3.25 Å
Volume 98.9 Å³ per formula unit, formation energy -0.586 eV/atom

### Cs2CrCl5O4
Space group P1 (No. 1), 12 atoms in the conventional cell
Cell: a = 6.779 Å, b = 6.937 Å, c = 7.259 Å, α = 95.99 °, β = 93.28 °, γ = 113.39 °
Cs ×1 at 0.6864 0.4315 0.7815; neighbours 3 O at 3.13–3.55 Å, 9 Cl at 3.52–4.39 Å
Cs ×1 at 0.4426 0.8316 0.2945; neighbours 3 O at 2.96–3.18 Å, 8 Cl at 3.38–3.88 Å
Cr ×1 at 0.0251 0.0829 0.0427; neighbours 3 O at 1.58–1.92 Å, 2 Cl at 2.25–2.34 Å
Cl ×1 at 0.5099 0.3520 0.2473; neighbours 1 O at 1.67 Å, 4 Cs at 3.51–3.91 Å
Cl ×1 at 0.0926 0.4102 0.4879; neighbours 1 O at 1.64 Å, 3 Cs at 3.45–4.39 Å
Cl ×1 at 0.1985 0.4016 0.9515; neighbours 1 Cr at 2.25 Å, 3 Cs at 3.45–3.71 Å
Cl ×1 at 0.9212 0.7829 0.1961; neighbours 1 Cr at 2.34 Å, 3 Cs at 3.44–3.52 Å
Cl ×1 at 0.4547 0.8499 0.7622; neighbours 4 Cs at 3.38–3.88 Å
O ×1 at 0.9850 0.9488 0.8439; neighbours 1 Cr at 1.58 Å, 1 Cs at 3.31 Å
O ×1 at 0.1015 0.6396 0.5811; neighbours 1 Cl at 1.64 Å, 2 Cs at 3.13–3.18 Å
O ×1 at 0.2670 0.1491 0.2253; neighbours 1 Cl at 1.67 Å, 1 Cr at 1.92 Å, 1 Cs at 2.96 Å
O ×1 at 0.8154 0.1197 0.0860; neighbours 1 Cr at 1.58 Å, 2 Cs at 3.12–3.55 Å
Volume 309.8 Å³ per formula unit, formation energy -1.129 eV/atom

### ScB2C2
Space group Pbam (No. 55), 20 atoms in the conventional cell
Cell: a = 5.256 Å, b = 10.161 Å, c = 3.412 Å
Sc ×4 at 0.3620 0.6485 0.0000; neighbours 6 C at 2.41–2.51 Å, 8 B at 2.51–2.54 Å, 5 Sc at 3.34–3.41 Å
B ×4 at 0.9873 0.3114 0.5000; neighbours 3 C at 1.54–1.63 Å, 4 Sc at 2.51–2.54 Å
B ×4 at 0.3563 0.4646 0.5000; neighbours 2 C at 1.54–1.61 Å, 1 B at 1.67 Å, 4 Sc at 2.53 Å
C ×4 at 0.2978 0.3090 0.5000; neighbours 3 B at 1.58–1.63 Å, 4 Sc at 2.50 Å
C ×4 at 0.3923 0.0447 0.5000; neighbours 1 C at 1.45 Å, 2 B at 1.54 Å, 2 Sc at 2.41 Å
Volume 45.6 Å³ per formula unit, formation energy -0.530 eV/atom

### Li25Sr5La7Nb8O48
Space group P1 (No. 1), 93 atoms in the conventional cell
Cell: a = 11.078 Å, b = 11.079 Å, c = 11.108 Å, α = 108.22 °, β = 110.72 °, γ = 109.26 °
Sr: neighbours 8 O at 2.41–3.28 Å
Li: neighbours 3 to 4 O at 1.75–2.47 Å
La: neighbours 8 O at 2.38–2.70 Å
Nb: neighbours 6 O at 1.87–2.13 Å
O: neighbours 1 to 4 Li at 1.75–2.47 Å, 1 Nb at 1.87–2.13 Å, 0 to 2 La at 2.38–2.70 Å, 0 to 2 Sr at 2.41–3.28 Å
Volume 1052.0 Å³ per formula unit, formation energy -2.879 eV/atom

### Li4Ti11O24
Space group Cm (No. 8), 78 atoms in the conventional cell
Cell: a = 19.396 Å, b = 5.904 Å, c = 8.327 Å, β = 115.13 °
Li ×2 at 0.9968 0.0000 0.9979; neighbours 4 O at 1.95–2.00 Å
Li ×2 at 0.6660 0.0000 0.6764; neighbours 4 O at 1.96–2.00 Å
Li ×2 at 0.6700 0.5000 0.4163; neighbours 4 O at 1.94–1.99 Å
Li ×2 at 0.5836 0.0000 0.2089; neighbours 6 O at 2.08–2.10 Å
Ti ×2 at 0.7449 0.0000 0.3710; neighbours 6 O at 1.89–2.02 Å, 2 Ti at 2.87 Å
Ti ×2 at 0.9136 0.0000 0.5242; neighbours 6 O at 1.85–2.12 Å
Ti ×4 at 0.6632 0.7598 0.0450; neighbours 6 O at 1.85–2.05 Å, 2 Ti at 2.84–2.87 Å
Ti ×2 at 0.7528 0.5000 0.8929; neighbours 6 O at 1.82–2.14 Å
Ti ×2 at 0.5802 0.5000 0.7066; neighbours 6 O at 1.90–2.01 Å
Ti ×2 at 0.9225 0.5000 0.0437; neighbours 6 O at 1.88–2.04 Å, 2 Ti at 2.88 Å
Ti ×4 at 0.5026 0.7578 0.3712; neighbours 6 O at 1.89–2.03 Å, 2 Ti at 2.86–2.88 Å
Ti ×4 at 0.8341 0.7477 0.7088; neighbours 6 O at 1.93–2.01 Å
O ×2 at 0.9071 0.5000 0.7941; neighbours 3 Ti at 1.95–1.97 Å
O ×2 at 0.9071 0.0000 0.7716; neighbours 1 Li at 1.95 Å, 3 Ti at 1.97–2.12 Å
O ×4 at 0.8337 0.2175 0.4770; neighbours 3 Ti at 1.92–2.02 Å
O ×4 at 0.6722 0.2336 0.2809; neighbours 2 Ti at 1.89 Å, 2 Li at 1.95–2.08 Å
O ×2 at 0.5960 0.0000 0.9716; neighbours 2 Ti at 1.85 Å, 1 Li at 2.09 Å
O ×2 at 0.7396 0.0000 0.1318; neighbours 3 Ti at 1.95 Å
O ×2 at 0.9272 0.0000 0.3176; neighbours 3 Ti at 1.85–2.03 Å
O ×2 at 0.5900 0.5000 0.9533; neighbours 3 Ti at 1.98–2.01 Å, 1 Li at 2.00 Å
O ×2 at 0.7397 0.5000 0.0973; neighbours 3 Ti at 1.82–2.05 Å
O ×2 at 0.9281 0.5000 0.2854; neighbours 3 Ti at 1.94–1.97 Å
O ×4 at 0.6667 0.7208 0.8050; neighbours 1 Li at 1.96 Å, 3 Ti at 2.00–2.04 Å
O ×4 at 0.5007 0.2840 0.6093; neighbours 3 Ti at 1.90–2.01 Å
O ×4 at 0.8329 0.7184 0.9390; neighbours 3 Ti at 1.93–2.04 Å
O ×2 at 0.5772 0.5000 0.4625; neighbours 1 Li at 1.99 Å, 3 Ti at 2.01 Å
O ×2 at 0.7592 0.5000 0.6428; neighbours 1 Li at 1.94 Å, 3 Ti at 1.97–2.14 Å
O ×2 at 0.7572 0.0000 0.6223; neighbours 1 Li at 2.00 Å, 3 Ti at 2.00 Å
O ×2 at 0.5728 0.0000 0.4498; neighbours 2 Ti at 1.89 Å, 2 Li at 1.98–2.10 Å
O ×4 at 0.9948 0.7340 0.1363; neighbours 2 Ti at 1.88 Å, 2 Li at 1.96–2.09 Å
Volume 431.7 Å³ per formula unit, formation energy -3.068 eV/atom